## Li3Hg polymorphs (computed, from a machine-learned potential, ±3 kJ/mol)

1) I4/mmm, 67.5 Å³ per formula unit, relative energy 0.1 kJ/mol
   Li: 4 Hg at 2.82 Å, 8 Li at 2.82–3.06 Å
   Li: 8 Li at 2.82 Å, 4 Hg at 3.06 Å
   Hg: 12 Li at 2.82–3.06 Å

2) P6_3/mmc, 68.9 Å³ per formula unit, relative energy 5.4 kJ/mol
   Li: 8 Li at 2.80–2.99 Å, 4 Hg at 2.87–2.90 Å
   Hg: 12 Li at 2.87–2.90 Å

3) I4/mmm, 67.4 Å³ per formula unit, relative energy 0.0 kJ/mol
   Li: 4 Hg at 2.80 Å, 6 Li at 2.80–3.20 Å
   Li: 8 Li at 2.80 Å, 6 Hg at 3.20–3.25 Å
   Hg: 14 Li at 2.80–3.25 Å

---

## Li2MgHg polymorphs (±0.6 kcal/mol)

a) Fm-3m, 69.3 Å³ per formula unit, relative energy 3.3 kcal/mol
   Li: 4 Hg at 2.82 Å, 4 Mg at 2.82 Å
   Mg: 8 Li at 2.82 Å, 6 Hg at 3.26 Å
   Hg: 8 Li at 2.82 Å, 6 Mg at 3.26 Å

b) F-43m, 71.6 Å³ per formula unit, relative energy 0.0 kcal/mol
   Li: 4 Li at 2.85 Å, 4 Mg at 2.85 Å
   Li: 4 Li at 2.85 Å, 4 Hg at 2.85 Å, 6 Mg at 3.30 Å
   Mg: 10 Li at 2.85–3.30 Å, 4 Hg at 2.85 Å
   Hg: 4 Mg at 2.85 Å, 4 Li at 2.85 Å

---

## Relaxed crystal structures (±1.2 kcal/mol per atom)

Li2MgHg
Space group Fm-3m (No. 225), 16 atoms in the conventional cell
Cell: a = 6.519 Å
Li ×8 at 0.7500 0.7500 0.2500; neighbours 4 Hg at 2.82 Å, 4 Mg at 2.82 Å
Mg ×4 at 0.0000 0.5000 0.5000; neighbours 8 Li at 2.82 Å, 6 Hg at 3.26 Å
Hg ×4 at 0.0000 0.0000 0.5000; neighbours 8 Li at 2.82 Å, 6 Mg at 3.26 Å
Volume 69.3 Å³ per formula unit, formation energy -25 kcal/mol

---

BiC8N4Cl7
Space group P1 (No. 1), 40 atoms in the conventional cell
Cell: a = 6.747 Å, b = 7.024 Å, c = 17.113 Å, α = 90.26 °, β = 91.09 °, γ = 90.45 °
Bi ×1 at 0.7716 0.9649 0.4469; neighbours 3 Cl at 2.48–2.58 Å
Bi ×1 at 0.3026 0.4519 0.0444; neighbours 3 Cl at 2.44–3.33 Å
C ×1 at 0.8130 0.7215 0.8091; neighbours 1 C at 1.35 Å, 1 N at 1.36 Å, 1 Cl at 1.70 Å
C ×1 at 0.7580 0.2426 0.3109; neighbours 1 N at 1.34 Å, 1 Cl at 1.69 Å
C ×1 at 0.2084 0.2166 0.6893; neighbours 1 C at 1.35 Å, 1 N at 1.36 Å, 1 Cl at 1.70 Å
C ×1 at 0.1569 0.7416 0.1851; neighbours 1 N at 1.34 Å, 1 Cl at 1.70 Å
C ×1 at 0.1326 0.6934 0.7347; neighbours 1 N at 1.17 Å
C ×1 at 0.0611 0.3631 0.2428; neighbours 1 N at 1.19 Å
C ×1 at 0.8957 0.2001 0.7691; neighbours 1 N at 1.18 Å
C ×1 at 0.8682 0.8663 0.2604; neighbours 1 N at 1.19 Å
C ×1 at 0.4954 0.7676 0.9615; neighbours 1 N at 1.17 Å
C ×1 at 0.6351 0.3411 0.0304; neighbours 1 N at 1.39 Å, 2 Cl at 1.76–1.79 Å
C ×1 at 0.5148 0.2560 0.5327; neighbours 1 N at 1.17 Å
C ×1 at 0.4250 0.7851 0.4862; neighbours 1 N at 1.34 Å, 1 Cl at 1.68 Å
C ×1 at 0.8066 0.7945 0.8821; neighbours 1 C at 1.35 Å, 1 N at 1.37 Å, 1 Cl at 1.70 Å
C ×1 at 0.6868 0.0265 0.1033; neighbours 1 N at 1.17 Å
C ×1 at 0.2096 0.2863 0.6160; neighbours 1 C at 1.35 Å, 1 N at 1.37 Å, 1 Cl at 1.70 Å
C ×1 at 0.2853 0.5365 0.3936; neighbours 1 N at 1.19 Å
N ×1 at 0.9869 0.7122 0.7703; neighbours 2 C at 1.17–1.36 Å
N ×1 at 0.9070 0.3117 0.2682; neighbours 2 C at 1.19–1.34 Å
N ×1 at 0.0387 0.2133 0.7313; neighbours 2 C at 1.18–1.36 Å
N ×1 at 0.0163 0.8135 0.2311; neighbours 2 C at 1.19–1.34 Å
N ×1 at 0.6331 0.7907 0.9219; neighbours 2 C at 1.17–1.37 Å
N ×1 at 0.6666 0.1716 0.0703; neighbours 2 C at 1.17–1.39 Å
N ×1 at 0.3783 0.2774 0.5731; neighbours 2 C at 1.17–1.37 Å
N ×1 at 0.3421 0.6485 0.4413; neighbours 2 C at 1.19–1.34 Å
Cl ×1 at 0.0089 0.3883 0.5726; neighbours 1 C at 1.70 Å
Cl ×1 at 0.8193 0.6200 0.4124; neighbours 1 Bi at 2.52 Å
Cl ×1 at 0.0073 0.8870 0.9304; neighbours 1 C at 1.70 Å
Cl ×1 at 0.1955 0.1288 0.0849; neighbours 1 Bi at 2.48 Å
Cl ×1 at 0.6068 0.6361 0.7618; neighbours 1 C at 1.70 Å
Cl ×1 at 0.5349 0.2858 0.2680; neighbours 1 C at 1.69 Å
Cl ×1 at 0.4164 0.1310 0.7342; neighbours 1 C at 1.70 Å
Cl ×1 at 0.3858 0.7803 0.2255; neighbours 1 C at 1.70 Å
Cl ×1 at 0.1403 0.0426 0.4226; neighbours 1 Bi at 2.58 Å
Cl ×1 at 0.8460 0.9050 0.5873; neighbours 1 Bi at 2.48 Å
Cl ×1 at 0.7857 0.5232 0.0761; neighbours 1 C at 1.79 Å, 1 Bi at 3.33 Å
Cl ×1 at 0.2112 0.3937 0.9077; neighbours 1 Bi at 2.44 Å
Cl ×1 at 0.3461 0.7737 0.5787; neighbours 1 C at 1.68 Å
Cl ×1 at 0.7000 0.3099 0.9320; neighbours 1 C at 1.76 Å
Volume 405.4 Å³ per formula unit, formation energy 229 kcal/mol

---

Fe8H10O17
Space group P1 (No. 1), 70 atoms in the conventional cell
Cell: a = 6.036 Å, b = 10.253 Å, c = 10.436 Å, α = 90.76 °, β = 90.28 °, γ = 90.84 °
Fe: neighbours 5 to 6 O at 1.82–2.22 Å
H: neighbours 1 O at 0.96–1.01 Å
O: neighbours 0 to 2 H at 0.96–1.01 Å, 0 to 4 Fe at 1.82–2.22 Å
Volume 322.9 Å³ per formula unit, formation energy -1123 kcal/mol

---

## Isostructural MgL2Hg, L = Sc, Y and La, Fm-3m (No. 225)

compound: MgSc2Hg, MgY2Hg, MgLa2Hg
a (Å): 6.997, 7.419, 7.789
L–Hg distance (Å): 3.03, 3.21, 3.37
formation energy (kcal/mol): -29, -35, -31

---

## MgHg5 polymorphs (±0.9 kcal/mol)

A) P1, 131.6 Å³ per formula unit, energy above the lowest 0.0 kcal/mol; a = 5.090 Å, b = 5.102 Å, c = 6.251 Å, α = 113.1 °, β = 91.2 °, γ = 115.3 °
   Mg (0.247, 0.080, 0.500): 10 Hg at 2.87–3.17 Å
   Hg (0.929, 0.937, 0.030): 8 Hg at 2.87–3.30 Å, 1 Mg at 2.98 Å
   Hg (0.253, 0.586, 1.000): 8 Hg at 2.87–3.12 Å, 2 Mg at 3.17 Å
   Hg (0.577, 0.235, 0.970): 9 Hg at 2.87–3.30 Å, 1 Mg at 2.99 Å
   Hg (0.915, 0.418, 0.503): 7 Hg at 2.86–3.30 Å, 3 Mg at 2.88–3.08 Å
   Hg (0.579, 0.744, 0.496): 6 Hg at 2.86–3.29 Å, 3 Mg at 2.87–3.08 Å
B) Amm2, 131.1 Å³ per formula unit, energy above the lowest 1.7 kcal/mol; a = 5.161 Å, b = 3.389 Å, c = 14.989 Å
   Mg (0.000, 0.500, 0.724): 10 Hg at 2.95–3.20 Å, 2 Mg at 3.39 Å
   Hg (0.500, 0.000, 0.667): 6 Hg at 2.99–3.05 Å, 4 Mg at 3.20 Å
   Hg (0.500, 0.500, 0.832): 8 Hg at 2.99–3.19 Å, 2 Mg at 3.04 Å
   Hg (0.500, 0.000, 0.998): 10 Hg at 3.01–3.23 Å
   Hg (0.000, 0.000, 0.561): 2 Mg at 2.97 Å, 8 Hg at 3.03–3.23 Å
   Hg (0.000, 0.000, 0.885): 2 Mg at 2.95 Å, 8 Hg at 3.08–3.19 Å
C) P-6m2, 132.7 Å³ per formula unit, energy above the lowest 2.7 kcal/mol; a = 3.367 Å, c = 13.510 Å
   Mg (0.333, 0.667, 0.500): 6 Hg at 2.88 Å, 6 Mg at 3.37 Å
   Hg (0.333, 0.667, 0.829): 6 Hg at 3.02 Å
   Hg (0.667, 0.333, 0.000): 6 Hg at 3.02 Å
   Hg (0.667, 0.333, 0.342): 3 Mg at 2.88 Å, 3 Hg at 3.02 Å

---

## Mg5Hg polymorphs (±4 kJ/mol)

A) P-62m, 127.6 Å³ per formula unit, energy above the lowest 0.0 kJ/mol
   Mg: 10 Mg at 3.05–3.16 Å, 2 Hg at 3.07 Å
   Mg: 9 Mg at 3.11 Å, 3 Hg at 3.12 Å
   Hg: 12 Mg at 3.07–3.12 Å
B) Cm, 130.2 Å³ per formula unit, energy above the lowest 6.3 kJ/mol
   Mg: 10 Mg at 3.01–3.25 Å, 2 Hg at 3.13 Å
   Mg: 11 Mg at 3.08–3.25 Å, 1 Hg at 3.10 Å
   Mg: 2 Hg at 2.99 Å, 10 Mg at 3.11–3.30 Å
   Mg: 9 Mg at 3.01–3.25 Å, 3 Hg at 3.03–3.21 Å
   Mg: 2 Hg at 3.01 Å, 10 Mg at 3.08–3.30 Å
   Hg: 10 Mg at 2.99–3.21 Å, 2 Hg at 3.25 Å
C) R32, 128.6 Å³ per formula unit, energy above the lowest 1.8 kJ/mol
   Mg: 10 Mg at 3.08–3.16 Å, 2 Hg at 3.12 Å
   Mg: 3 Hg at 3.11 Å, 9 Mg at 3.11–3.15 Å
   Hg: 12 Mg at 3.11 Å
D) Amm2, 129.5 Å³ per formula unit, energy above the lowest 6.0 kJ/mol
   Mg: 12 Mg at 3.10–3.26 Å
   Mg: 8 Mg at 3.05–3.26 Å, 4 Hg at 3.09 Å
   Mg: 10 Mg at 3.05–3.26 Å, 2 Hg at 3.08 Å
   Mg: 2 Hg at 3.06 Å, 10 Mg at 3.08–3.26 Å
   Mg: 2 Hg at 3.01 Å, 10 Mg at 3.08–3.26 Å
   Hg: 10 Mg at 3.01–3.09 Å, 2 Hg at 3.26 Å

---

## Relaxed crystal structures (±0.05 eV/atom)

Mg5Hg3
Space group P6_3/mcm (No. 193), 16 atoms in the conventional cell
Cell: a = 8.182 Å, c = 5.830 Å
Mg ×6 at 0.7448 0.0000 0.7500; neighbours 5 Hg at 2.79–3.11 Å, 4 Mg at 3.42 Å
Mg ×4 at 0.3333 0.6667 0.0000; neighbours 8 Mg at 2.92–3.42 Å, 6 Hg at 2.92 Å
Hg ×6 at 0.3875 0.0000 0.7500; neighbours 9 Mg at 2.79–3.11 Å
Volume 169.0 Å³ per formula unit, formation energy -0.274 eV/atom

C8H5NO2
Space group P2_1/c (No. 14), 64 atoms in the conventional cell
Cell: a = 3.653 Å, b = 7.648 Å, c = 22.759 Å, β = 99.21 °
H ×4 at 0.3493 0.0726 0.9494; neighbours 1 C at 1.08 Å
H ×4 at 0.2336 0.2550 0.8576; neighbours 1 C at 1.08 Å
H ×4 at 0.8804 0.1375 0.7649; neighbours 1 C at 1.08 Å
H ×4 at 0.6331 0.8368 0.7598; neighbours 1 C at 1.08 Å
H ×4 at 0.8379 0.4594 0.9453; neighbours 1 N at 1.02 Å
C ×4 at 0.1944 0.0208 0.9086; neighbours 1 H at 1.08 Å, 2 C at 1.38 Å
C ×4 at 0.1272 0.1228 0.8571; neighbours 1 H at 1.08 Å, 2 C at 1.40 Å
C ×4 at 0.9291 0.0562 0.8043; neighbours 1 H at 1.08 Å, 2 C at 1.40 Å
C ×4 at 0.7900 0.8858 0.8008; neighbours 1 H at 1.08 Å, 2 C at 1.38–1.40 Å
C ×4 at 0.8581 0.7860 0.8520; neighbours 3 C at 1.38–1.48 Å
C ×4 at 0.0563 0.8521 0.9047; neighbours 3 C at 1.38–1.48 Å
C ×4 at 0.7399 0.6054 0.8637; neighbours 1 O at 1.21 Å, 1 N at 1.39 Å, 1 C at 1.48 Å
C ×4 at 0.0727 0.7137 0.9506; neighbours 1 O at 1.22 Å, 1 N at 1.38 Å, 1 C at 1.48 Å
N ×4 at 0.8816 0.5722 0.9232; neighbours 1 H at 1.02 Å, 2 C at 1.38 Å
O ×4 at 0.5529 0.5045 0.8306; neighbours 1 C at 1.21 Å
O ×4 at 0.2228 0.7188 0.0024; neighbours 1 C at 1.22 Å
Volume 156.9 Å³ per formula unit, formation energy -0.252 eV/atom

---

## Hg2Mo2O7 polymorphs (±1.7 kcal/mol)

a) C2/c, 158.9 Å³ per formula unit, relative energy 0.0 kcal/mol; a = 12.000 Å, b = 7.748 Å, c = 14.209 Å, β = 105.7 °
   Hg: 2 O at 2.09–2.78 Å, 1 Hg at 2.52 Å
   Mo: 6 O at 1.71–2.26 Å
   O: 1 to 2 Mo at 1.71–2.26 Å, 0 to 1 Hg at 2.09–2.78 Å

b) P-1, 160.3 Å³ per formula unit, relative energy 0.0 kcal/mol; a = 7.073 Å, b = 7.121 Å, c = 8.020 Å, α = 64.7 °, β = 66.0 °, γ = 66.3 °
   Hg: 2 O at 2.09–2.75 Å, 1 Hg at 2.52 Å
   Mo: 6 O at 1.71–2.28 Å
   O: 1 to 2 Mo at 1.71–2.28 Å, 0 to 1 Hg at 2.09–2.75 Å

c) P2/c, 163.5 Å³ per formula unit, relative energy 1.3 kcal/mol; a = 6.030 Å, b = 3.965 Å, c = 14.142 Å, β = 104.7 °
   Hg: 2 O at 2.09–2.70 Å, 1 Hg at 2.52 Å
   Mo: 6 O at 1.71–2.24 Å
   O: 1 to 2 Mo at 1.71–2.24 Å, 0 to 1 Hg at 2.09–2.70 Å

---

## Relaxed crystal structure (±0.03 eV per atom)

MgHg8N4O16
Space group P1 (No. 1), 29 atoms in the conventional cell
Cell: a = 5.835 Å, b = 6.787 Å, c = 11.973 Å, α = 84.67 °, β = 89.90 °, γ = 84.88 °
Mg ×1 at 0.7677 0.4174 0.3161; neighbours 4 O at 1.93–2.31 Å
Hg ×1 at 0.4394 0.7913 0.2420; neighbours 3 O at 2.02–2.75 Å
Hg ×1 at 0.5250 0.2428 0.1717; neighbours 1 O at 2.47 Å
Hg ×1 at 0.5034 0.2000 0.7437; neighbours 4 O at 2.04–2.75 Å
Hg ×1 at 0.4908 0.6991 0.7554; neighbours 3 O at 2.03–2.78 Å
Hg ×1 at 0.8873 0.5028 0.5829; neighbours 3 O at 2.16–2.75 Å, 1 Hg at 2.52 Å
Hg ×1 at 0.1179 0.9642 0.9365; neighbours 3 O at 2.21–2.69 Å, 1 Hg at 2.52 Å
Hg ×1 at 0.2544 0.5471 0.4758; neighbours 1 O at 2.07 Å, 1 Hg at 2.52 Å
Hg ×1 at 0.7150 0.9446 0.0090; neighbours 3 O at 2.13–2.75 Å, 1 Hg at 2.52 Å
N ×1 at 0.9757 0.9936 0.6478; neighbours 3 O at 1.24–1.27 Å
N ×1 at 0.0202 0.4560 0.8588; neighbours 3 O at 1.24–1.27 Å
N ×1 at 0.0291 0.5413 0.1566; neighbours 3 O at 1.21–1.29 Å
N ×1 at 0.0291 0.0409 0.3706; neighbours 3 O at 1.23–1.29 Å
O ×1 at 0.0415 0.5995 0.7849; neighbours 1 N at 1.27 Å, 2 Hg at 2.74–2.78 Å
O ×1 at 0.9690 0.1404 0.7064; neighbours 1 N at 1.27 Å, 2 Hg at 2.75 Å
O ×1 at 0.0887 0.4449 0.2511; neighbours 1 N at 1.29 Å, 1 Mg at 2.04 Å
O ×1 at 0.9765 0.8908 0.3283; neighbours 1 N at 1.24 Å
O ×1 at 0.3912 0.9499 0.0916; neighbours 4 Hg at 2.02–2.47 Å
O ×1 at 0.5401 0.6004 0.3782; neighbours 1 Mg at 1.93 Å, 2 Hg at 2.04–2.07 Å
O ×1 at 0.4411 0.9451 0.8393; neighbours 4 Hg at 2.03–2.59 Å
O ×1 at 0.5552 0.4683 0.6585; neighbours 3 Hg at 2.04–2.16 Å
O ×1 at 0.8195 0.6027 0.1478; neighbours 1 N at 1.26 Å, 1 Mg at 2.31 Å, 2 Hg at 2.75 Å
O ×1 at 0.2306 0.0759 0.3823; neighbours 1 N at 1.23 Å
O ×1 at 0.7916 0.9229 0.6258; neighbours 1 N at 1.25 Å
O ×1 at 0.1972 0.3486 0.8930; neighbours 1 N at 1.26 Å, 2 Hg at 2.69–2.72 Å
O ×1 at 0.1674 0.5672 0.0822; neighbours 1 N at 1.21 Å
O ×1 at 0.8665 0.1623 0.4043; neighbours 1 N at 1.29 Å, 1 Mg at 1.98 Å
O ×1 at 0.8272 0.4239 0.8958; neighbours 1 N at 1.24 Å
O ×1 at 0.1631 0.9239 0.6128; neighbours 1 N at 1.24 Å
Volume 470.2 Å³ per formula unit, formation energy -13.30 eV per formula unit

---

## HgNO4 polymorphs (±0.9 kcal/mol)

A) P2_1/c, 81.8 Å³ per formula unit, energy above the lowest 8.2 kcal/mol
   Hg: 3 O at 1.97–2.74 Å
   N: 3 O at 1.22–1.33 Å
   O: 0 to 1 O at 1.49 Å, 0 to 2 Hg at 1.97–2.74 Å, 0 to 1 N at 1.22–1.33 Å
B) P2_1/c, 78.5 Å³ per formula unit, energy above the lowest 25.2 kcal/mol
   Hg: 7 O at 2.06–2.79 Å
   N: 3 O at 1.23–1.27 Å
   O: 0 to 1 N at 1.23–1.27 Å, 1 to 3 Hg at 2.06–2.79 Å
C) P2_1/c, 78.5 Å³ per formula unit, energy above the lowest 23.8 kcal/mol
   Hg: 4 O at 2.03–2.77 Å
   N: 3 O at 1.23–1.27 Å
   O: 0 to 2 Hg at 2.03–2.77 Å, 0 to 1 N at 1.23–1.27 Å
D) P-1, 90.1 Å³ per formula unit, energy above the lowest 0.0 kcal/mol
   Hg: 3 O at 2.15–2.78 Å, 1 Hg at 2.50 Å
   N: 3 O at 1.22–1.30 Å
   O: 0 to 1 O at 1.20 Å, 0 to 1 N at 1.22–1.30 Å, 0 to 2 Hg at 2.15–2.78 Å